Reaction energies between solids at 0 K (computed)

Li3N + LuI3 = 3 LiI + LuN
Formation energies (kJ/mol): Li3N -168; LuI3 -558; LiI -272; LuN -387.
ΔE = 3×(-272) + 1×(-387) − 1×(-168) − 1×(-558) = -477 ± 30 kJ/mol

Na2O + 2 AgBr = 2 NaBr + Ag2O
Formation energies (kJ/mol): Na2O -414; AgBr -94; NaBr -355; Ag2O -35.
ΔE = 2×(-355) + 1×(-35) − 1×(-414) − 2×(-94) = -143 ± 11 kJ/mol

2 AgI + BeO = Ag2O + BeI2
Formation energies (kJ/mol): AgI -62.3; BeO -610.8; Ag2O -34.8; BeI2 -210.0.
ΔE = 1×(-34.8) + 1×(-210.0) − 2×(-62.3) − 1×(-610.8) ≈ 491 ± 10 kJ/mol

2 BeBr2 + ZrI4 = 2 BeI2 + ZrBr4
Formation energies (kJ/mol): BeBr2 -354.3; ZrI4 -498.3; BeI2 -210.0; ZrBr4 -696.9.
ΔE = 2×(-210.0) + 1×(-696.9) − 2×(-354.3) − 1×(-498.3) ≈ 90 ± 8 kJ/mol

2 AlI3 + Ga2S3 = Al2S3 + 2 GaI3
Formation energies (kJ/mol): AlI3 -303; Ga2S3 -418; Al2S3 -638; GaI3 -225.
ΔE = 1×(-638) + 2×(-225) − 2×(-303) − 1×(-418) = -64 ± 30 kJ/mol

2 CsI + SrO = Cs2O + SrI2
Formation energies (kJ/mol): CsI -348; SrO -593; Cs2O -339; SrI2 -568.
ΔE = 1×(-339) + 1×(-568) − 2×(-348) − 1×(-593) = 382 ± 10 kJ/mol

3 LiBr + GaF3 = 3 LiF + GaBr3
Formation energies (kJ/mol): LiBr -344.7; GaF3 -1135.1; LiF -619.8; GaBr3 -373.4.
ΔE = 3×(-619.8) + 1×(-373.4) − 3×(-344.7) − 1×(-1135.1) ≈ -64 ± 7 kJ/mol

Gd2O3 + 2 LuCl3 = 2 GdCl3 + Lu2O3
Formation energies (kJ/mol): Gd2O3 -1839.1; LuCl3 -953.2; GdCl3 -1015.7; Lu2O3 -1917.4.
ΔE = 2×(-1015.7) + 1×(-1917.4) − 1×(-1839.1) − 2×(-953.2) ≈ -203 ± 20 kJ/mol

2 CaSe + HfO2 = 2 CaO + HfSe2
Formation energies (kJ/mol): CaSe -446.6; HfO2 -1122.2; CaO -635.3; HfSe2 -444.5.
ΔE = 2×(-635.3) + 1×(-444.5) − 2×(-446.6) − 1×(-1122.2) ≈ 300 ± 20 kJ/mol

3 BaTe + 2 LuI3 = 3 BaI2 + Lu2Te3
Formation energies (kJ/mol): BaTe -405.5; LuI3 -557.7; BaI2 -610.2; Lu2Te3 -761.1.
ΔE = 3×(-610.2) + 1×(-761.1) − 3×(-405.5) − 2×(-557.7) ≈ -260 ± 40 kJ/mol


3 NaI + GaCl3 ⟶ 3 NaCl + GaI3
Formation energies (kcal/mol): NaI -69.3; GaCl3 -124.8; NaCl -98.7; GaI3 -53.7.
ΔE = 3×(-98.7) + 1×(-53.7) − 3×(-69.3) − 1×(-124.8) ≈ -17 ± 1.7 kcal/mol

2 Lu2Se3 + 3 HfBr4 ⟶ 4 LuBr3 + 3 HfSe2
Formation energies (kcal/mol): Lu2Se3 -244.4; HfBr4 -169.4; LuBr3 -183.6; HfSe2 -106.2.
ΔE = 4×(-183.6) + 3×(-106.2) − 2×(-244.4) − 3×(-169.4) ≈ -56 ± 17 kcal/mol

2 Na3N + Sc2Te3 ⟶ 3 Na2Te + 2 ScN
Formation energies (kcal/mol): Na3N 18.9; Sc2Te3 -165.0; Na2Te -76.8; ScN -98.5.
ΔE = 3×(-76.8) + 2×(-98.5) − 2×(18.9) − 1×(-165.0) ≈ -300 ± 10 kcal/mol

Ca3N2 + 2 YI3 ⟶ 3 CaI2 + 2 YN
Formation energies (kcal/mol): Ca3N2 -97.2; YI3 -150.9; CaI2 -128.4; YN -88.9.
ΔE = 3×(-128.4) + 2×(-88.9) − 1×(-97.2) − 2×(-150.9) ≈ -164 ± 10 kcal/mol

2 KF + SrTe ⟶ K2Te + SrF2
Formation energies (kcal/mol): KF -135.8; SrTe -93.2; K2Te -82.0; SrF2 -294.4.
ΔE = 1×(-82.0) + 1×(-294.4) − 2×(-135.8) − 1×(-93.2) ≈ -12 ± 4 kcal/mol

2 Ag3N + La2S3 ⟶ 3 Ag2S + 2 LaN
Formation energies (kcal/mol): Ag3N 76.2; La2S3 -287.1; Ag2S -7.1; LaN -65.1.
ΔE = 3×(-7.1) + 2×(-65.1) − 2×(76.2) − 1×(-287.1) ≈ -17 ± 10 kcal/mol

3 MgI2 + Nd2O3 ⟶ 3 MgO + 2 NdI3
Formation energies (kcal/mol): MgI2 -87.83; Nd2O3 -431.79; MgO -144.29; NdI3 -141.94.
ΔE = 3×(-144.29) + 2×(-141.94) − 3×(-87.83) − 1×(-431.79) ≈ -21 ± 5 kcal/mol

K2S + 2 AgF ⟶ 2 KF + Ag2S
Formation energies (kcal/mol): K2S -87; AgF -49; KF -136; Ag2S -7.
ΔE = 2×(-136) + 1×(-7) − 1×(-87) − 2×(-49) = -94 ± 4 kcal/mol

Na2O + 2 AgCl ⟶ 2 NaCl + Ag2O
Formation energies (kcal/mol): Na2O -98.9; AgCl -30.5; NaCl -98.7; Ag2O -8.3.
ΔE = 2×(-98.7) + 1×(-8.3) − 1×(-98.9) − 2×(-30.5) ≈ -46 ± 3 kcal/mol

3 BeS + 2 LaF3 ⟶ 3 BeF2 + La2S3
Formation energies (kcal/mol): BeS -61.6; LaF3 -412.2; BeF2 -247.4; La2S3 -287.1.
ΔE = 3×(-247.4) + 1×(-287.1) − 3×(-61.6) − 2×(-412.2) ≈ -20 ± 7 kcal/mol